## Relaxed crystal structures (calculated, from a machine-learned potential, ±5 kJ/mol per atom)

ZrSn
Space group Pmm2 (No. 25), 8 atoms in the conventional cell
Cell: a = 5.210 Å, b = 6.488 Å, c = 5.316 Å
Zr ×2 at 0.5000 0.7417 0.4647; neighbours 6 Sn at 3.08–3.37 Å, 6 Zr at 3.13–3.35 Å
Zr ×1 at 0.5000 0.0000 0.9618; neighbours 6 Sn at 3.06–3.24 Å, 8 Zr at 3.13–4.07 Å
Zr ×1 at 0.0000 0.0000 0.3745; neighbours 6 Sn at 3.03–3.24 Å, 8 Zr at 3.13–4.07 Å
Sn ×1 at 0.5000 0.5000 0.9626; neighbours 6 Zr at 3.08–3.24 Å, 6 Sn at 3.16–3.40 Å
Sn ×1 at 0.0000 0.5000 0.3730; neighbours 6 Zr at 3.08–3.24 Å, 6 Sn at 3.13–3.40 Å
Sn ×2 at 0.0000 0.7640 0.8660; neighbours 6 Zr at 3.03–3.37 Å, 6 Sn at 3.06–3.43 Å
Volume 44.9 Å³ per formula unit, formation energy -63 kJ/mol

Zr5Sn4
Space group P6_3/mcm (No. 193), 18 atoms in the conventional cell
Cell: a = 8.729 Å, c = 5.922 Å
Zr ×4 at 0.3333 0.6667 0.0000; neighbours 8 Zr at 2.96–3.50 Å, 6 Sn at 3.09 Å
Zr ×6 at 0.2795 0.0000 0.2500; neighbours 7 Sn at 2.85–3.11 Å, 10 Zr at 3.50–4.23 Å
Sn ×2 at 0.0000 0.0000 0.0000; neighbours 6 Zr at 2.85 Å, 2 Sn at 2.96 Å
Sn ×6 at 0.6132 0.0000 0.2500; neighbours 9 Zr at 2.91–3.11 Å
Volume 195.4 Å³ per formula unit, formation energy -627 kJ/mol
Same arrangement of atoms: Th5Sn4, Ti5Ga4, U5Sn4, Zr5Ga4

Zr2Sn
Space group P-62m (No. 189), 6 atoms in the conventional cell
Cell: a = 5.588 Å, c = 4.931 Å
Zr ×3 at 0.6453 0.6453 0.0000; neighbours 4 Sn at 3.06 Å, 10 Zr at 3.13–4.37 Å
Zr ×1 at 0.0000 0.0000 0.5000; neighbours 12 Zr at 3.16–4.37 Å, 6 Sn at 3.23 Å
Sn ×2 at 0.6667 0.3333 0.5000; neighbours 9 Zr at 3.06–3.23 Å, 3 Sn at 3.23 Å
Volume 66.7 Å³ per formula unit, formation energy -115 kJ/mol

Zr2Sn
Space group Pmmn (No. 59), 12 atoms in the conventional cell, origin choice 2
Cell: a = 5.249 Å, b = 9.649 Å, c = 5.305 Å
Zr ×2 at 0.7500 0.7500 0.9598; neighbours 4 Sn at 2.95–3.27 Å, 10 Zr at 3.08–4.27 Å
Zr ×4 at 0.7500 0.4321 0.9069; neighbours 4 Sn at 2.94–3.16 Å, 10 Zr at 3.08–4.37 Å
Zr ×2 at 0.7500 0.2500 0.4064; neighbours 12 Zr at 3.18–4.37 Å, 6 Sn at 3.20 Å
Sn ×4 at 0.7500 0.5818 0.4244; neighbours 9 Zr at 2.94–3.27 Å, 3 Sn at 3.17–3.25 Å
Volume 67.2 Å³ per formula unit, formation energy -94 kJ/mol

ZrSn
Space group Pnma (No. 62), 8 atoms in the conventional cell
Cell: a = 5.695 Å, b = 5.206 Å, c = 5.905 Å
Zr ×4 at 0.1085 0.7500 0.1272; neighbours 8 Sn at 2.95–3.23 Å, 8 Zr at 3.20–4.25 Å
Sn ×4 at 0.1112 0.7500 0.6266; neighbours 8 Zr at 2.95–3.23 Å, 4 Sn at 3.20–3.26 Å
Volume 43.8 Å³ per formula unit, formation energy -98 kJ/mol

Zr5Sn3
Space group P6_3/mcm (No. 193), 16 atoms in the conventional cell
Cell: a = 8.442 Å, c = 5.759 Å
Zr ×4 at 0.3333 0.6667 0.0000; neighbours 8 Zr at 2.88–3.55 Å, 6 Sn at 2.97 Å
Zr ×6 at 0.2470 0.0000 0.2500; neighbours 5 Sn at 2.90–3.13 Å, 10 Zr at 3.55–3.61 Å
Sn ×6 at 0.6076 0.0000 0.2500; neighbours 9 Zr at 2.90–3.13 Å, 2 Sn at 3.41 Å
Volume 177.7 Å³ per formula unit, formation energy -536 kJ/mol
Same arrangement of atoms: V5Ga3, Hf5Ir3